Crystal structures (calculated, machine-learned potential, ±3 kJ/mol per atom)

### LiCr4P7O24
Space group P-1 (No. 2), 72 atoms in the conventional cell
Cell: a = 9.959 Å, b = 10.042 Å, c = 10.485 Å, α = 107.99 °, β = 111.64 °, γ = 105.12 °
Li ×2 at 0.5407 0.1600 0.5711; neighbours 3 O at 2.00–2.31 Å
Cr ×2 at 0.5126 0.6658 0.8868; neighbours 6 O at 1.88–2.07 Å
Cr ×2 at 0.0032 0.3904 0.0759; neighbours 6 O at 1.93–2.04 Å
Cr ×2 at 0.9830 0.8285 0.4150; neighbours 6 O at 1.88–2.08 Å
Cr ×2 at 0.5008 0.1001 0.2533; neighbours 6 O at 1.90–2.03 Å
P ×2 at 0.7489 0.5419 0.0523; neighbours 4 O at 1.51–1.58 Å
P ×2 at 0.7354 0.1815 0.1183; neighbours 4 O at 1.49–1.59 Å
P ×2 at 0.8102 0.3715 0.5668; neighbours 4 O at 1.50–1.61 Å
P ×2 at 0.2571 0.3944 0.5251; neighbours 4 O at 1.47–1.61 Å
P ×2 at 0.1973 0.9354 0.2624; neighbours 4 O at 1.48–1.62 Å
P ×2 at 0.2598 0.0362 0.7570; neighbours 4 O at 1.48–1.59 Å
P ×2 at 0.2324 0.2233 0.2301; neighbours 4 O at 1.47–1.59 Å
O ×2 at 0.3427 0.4249 0.0769; neighbours 1 P at 1.52 Å, 1 Cr at 1.88 Å
O ×2 at 0.1150 0.2614 0.1330; neighbours 1 P at 1.47 Å, 1 Cr at 2.00 Å
O ×2 at 0.8697 0.2083 0.8793; neighbours 1 P at 1.48 Å, 1 Cr at 1.93 Å
O ×2 at 0.8549 0.9392 0.7838; neighbours 2 P at 1.57–1.62 Å
O ×2 at 0.3388 0.1747 0.9062; neighbours 1 P at 1.48 Å, 1 Cr at 1.93 Å
O ×2 at 0.6176 0.9907 0.6535; neighbours 1 P at 1.55 Å, 1 Cr at 2.00 Å, 2 Li at 2.03–2.31 Å
O ×2 at 0.1248 0.4983 0.9898; neighbours 1 P at 1.58 Å, 2 Cr at 1.98–2.04 Å
O ×2 at 0.9138 0.3011 0.5285; neighbours 1 P at 1.50 Å, 1 Cr at 1.96 Å
O ×2 at 0.8858 0.9746 0.3740; neighbours 1 P at 1.54 Å, 2 Cr at 2.03–2.08 Å
O ×2 at 0.6331 0.7852 0.8037; neighbours 1 P at 1.52 Å, 2 Cr at 2.03–2.07 Å
O ×2 at 0.3688 0.7359 0.5325; neighbours 1 P at 1.54 Å, 1 Cr at 1.97 Å, 1 Li at 2.00 Å
O ×2 at 0.8180 0.1069 0.2186; neighbours 2 P at 1.59 Å
O ×2 at 0.3210 0.3454 0.4056; neighbours 2 P at 1.59–1.61 Å
O ×2 at 0.8717 0.3238 0.1612; neighbours 1 P at 1.49 Å, 1 Cr at 1.93 Å
O ×2 at 0.6326 0.4042 0.0455; neighbours 1 P at 1.52 Å, 1 Cr at 1.90 Å
O ×2 at 0.8392 0.6771 0.2103; neighbours 1 P at 1.51 Å, 1 Cr at 1.88 Å
O ×2 at 0.1566 0.5703 0.2695; neighbours 1 P at 1.50 Å, 1 Cr at 1.93 Å
O ×2 at 0.6002 0.4999 0.3237; neighbours 1 P at 1.47 Å, 1 Cr at 1.96 Å
O ×2 at 0.3596 0.9343 0.0471; neighbours 1 P at 1.49 Å, 1 Cr at 1.93 Å
O ×2 at 0.8513 0.0765 0.6222; neighbours 1 P at 1.48 Å, 1 Cr at 1.92 Å
O ×2 at 0.6279 0.9926 0.3029; neighbours 1 P at 1.52 Å, 1 Cr at 1.90 Å
O ×2 at 0.8429 0.5178 0.5310; neighbours 2 P at 1.57–1.61 Å
O ×2 at 0.6225 0.2194 0.1807; neighbours 1 P at 1.56 Å, 2 Cr at 1.99–2.06 Å
O ×2 at 0.8471 0.7545 0.4946; neighbours 1 P at 1.48 Å, 1 Cr at 1.94 Å
Volume 419.8 Å³ per formula unit, formation energy −8575 kJ/mol

---

### Li3Cr4P6O24
Space group I2_12_12_1 (No. 24), 148 atoms in the conventional cell
Cell: a = 11.405 Å, b = 11.416 Å, c = 11.434 Å
Li ×4 at 0.6281 0.5000 0.7500; neighbours 8 O at 2.21–2.39 Å
Li ×4 at 0.1242 0.5000 0.7500; neighbours 8 O at 2.21–2.39 Å
Li ×4 at 0.5000 0.2500 0.8783; neighbours 8 O at 2.18–2.39 Å
Cr ×8 at 0.2527 0.2502 0.2509; neighbours 6 O at 1.87–1.93 Å
Cr ×8 at 0.4988 0.4970 0.5000; neighbours 6 O at 1.88–1.94 Å
P ×4 at 0.7500 0.6259 0.0000; neighbours 4 O at 1.53 Å
P ×4 at 0.6238 0.5000 0.2500; neighbours 4 O at 1.53 Å
P ×4 at 0.5000 0.2500 0.6272; neighbours 4 O at 1.53–1.55 Å
P ×4 at 0.0000 0.7500 0.6227; neighbours 4 O at 1.53 Å
P ×4 at 0.2500 0.6245 0.5000; neighbours 4 O at 1.54 Å
P ×4 at 0.6257 0.0000 0.7500; neighbours 4 O at 1.53 Å
O ×8 at 0.4524 0.3459 0.5471; neighbours 1 P at 1.53 Å, 1 Cr at 1.88 Å
O ×8 at 0.1531 0.0444 0.4526; neighbours 1 P at 1.54 Å, 1 Cr at 1.90 Å, 1 Li at 2.39 Å
O ×8 at 0.4598 0.4522 0.8431; neighbours 1 P at 1.54 Å, 1 Cr at 1.94 Å, 2 Li at 2.26–2.39 Å
O ×8 at 0.2955 0.2070 0.4030; neighbours 1 P at 1.53 Å, 1 Cr at 1.87 Å
O ×8 at 0.5392 0.4549 0.3440; neighbours 1 P at 1.53 Å, 1 Cr at 1.90 Å, 1 Li at 2.21 Å
O ×8 at 0.4048 0.2992 0.2032; neighbours 1 P at 1.53 Å, 1 Cr at 1.90 Å, 1 Li at 2.38 Å
O ×8 at 0.7909 0.5943 0.7049; neighbours 1 P at 1.54 Å, 1 Cr at 1.91 Å, 1 Li at 2.21 Å
O ×8 at 0.5941 0.2973 0.7128; neighbours 1 P at 1.55 Å, 1 Cr at 1.93 Å, 2 Li at 2.24–2.38 Å
O ×8 at 0.2987 0.2949 0.9038; neighbours 1 P at 1.54 Å, 1 Cr at 1.93 Å, 1 Li at 2.37 Å
O ×8 at 0.0441 0.8453 0.5374; neighbours 1 P at 1.54 Å, 1 Cr at 1.92 Å, 1 Li at 2.18 Å
O ×8 at 0.1541 0.5419 0.5477; neighbours 1 P at 1.54 Å, 1 Cr at 1.90 Å, 1 Li at 2.39 Å
O ×8 at 0.2895 0.4062 0.7046; neighbours 1 P at 1.53 Å, 1 Cr at 1.91 Å, 1 Li at 2.23 Å
Volume 372.2 Å³ per formula unit, formation energy −8359 kJ/mol

---

### LiCr2P3O12
Space group C2/c (No. 15), 72 atoms in the conventional cell
Cell: a = 11.554 Å, b = 12.167 Å, c = 6.136 Å, β = 112.41 °
Li ×4 at 0.0000 0.5000 0.0000; neighbours 6 O at 1.95–2.32 Å
Cr ×8 at 0.2829 0.6614 0.3541; neighbours 6 O at 1.75–2.06 Å
P ×4 at 0.0000 0.2759 0.7500; neighbours 4 O at 1.54 Å
P ×8 at 0.7548 0.5931 0.6509; neighbours 4 O at 1.47–1.58 Å
O ×8 at 0.3012 0.6631 0.0835; neighbours 1 P at 1.58 Å, 1 Cr at 1.75 Å
O ×8 at 0.3256 0.4907 0.8822; neighbours 1 P at 1.52 Å, 1 Cr at 1.91 Å
O ×8 at 0.8968 0.6476 0.2665; neighbours 1 P at 1.55 Å, 1 Cr at 1.93 Å, 1 Li at 2.32 Å
O ×8 at 0.2648 0.6748 0.6672; neighbours 1 P at 1.57 Å, 2 Cr at 2.02–2.06 Å
O ×8 at 0.9479 0.2029 0.5298; neighbours 1 P at 1.54 Å, 1 Cr at 1.87 Å
O ×8 at 0.8885 0.4293 0.2116; neighbours 1 P at 1.47 Å, 2 Li at 1.95–2.32 Å
Volume 199.4 Å³ per formula unit, formation energy −3894 kJ/mol

---

### LiCrP2O7
Space group C2/c (No. 15), 88 atoms in the conventional cell
Cell: a = 9.461 Å, b = 8.018 Å, c = 13.009 Å, β = 110.40 °
Li ×8 at 0.1261 0.8903 0.1499; neighbours 4 O at 2.01–2.08 Å
Cr ×8 at 0.6394 0.7653 0.1402; neighbours 6 O at 1.94–2.00 Å
P ×8 at 0.3299 0.5805 0.1353; neighbours 4 O at 1.51–1.58 Å
P ×8 at 0.1232 0.4571 0.9256; neighbours 4 O at 1.50–1.61 Å
O ×8 at 0.3188 0.4105 0.1839; neighbours 1 P at 1.52 Å, 1 Cr at 1.97 Å, 1 Li at 2.05 Å
O ×8 at 0.7633 0.4264 0.6308; neighbours 1 P at 1.52 Å, 1 Cr at 1.96 Å, 1 Li at 2.03 Å
O ×8 at 0.4808 0.5932 0.1185; neighbours 1 P at 1.52 Å, 1 Cr at 1.99 Å, 1 Li at 2.08 Å
O ×8 at 0.5165 0.9564 0.1466; neighbours 1 P at 1.50 Å, 1 Cr at 1.94 Å
O ×8 at 0.7969 0.7745 0.6980; neighbours 1 P at 1.51 Å, 1 Cr at 2.00 Å, 1 Li at 2.01 Å
O ×8 at 0.2020 0.4077 0.5192; neighbours 2 P at 1.58–1.61 Å
O ×8 at 0.9094 0.6976 0.0189; neighbours 1 P at 1.52 Å, 1 Cr at 1.98 Å
Volume 115.6 Å³ per formula unit, formation energy −2718 kJ/mol

---

### Li2CrP2O7
Space group P2_1/c (No. 14), 48 atoms in the conventional cell
Cell: a = 5.036 Å, b = 13.451 Å, c = 9.010 Å, β = 120.66 °
Li ×4 at 0.0533 0.8989 0.8591; neighbours 4 O at 1.95–2.13 Å
Li ×4 at 0.4293 0.6971 0.1718; neighbours 4 O at 1.88–2.00 Å
Cr ×4 at 0.0107 0.8437 0.2286; neighbours 5 O at 2.01–2.25 Å
P ×4 at 0.2669 0.1727 0.5299; neighbours 4 O at 1.51–1.60 Å
P ×4 at 0.4909 0.4771 0.2773; neighbours 4 O at 1.49–1.63 Å
O ×4 at 0.3157 0.0569 0.5753; neighbours 2 P at 1.60–1.63 Å
O ×4 at 0.2557 0.8992 0.1239; neighbours 1 P at 1.54 Å, 1 Cr at 2.04 Å, 1 Li at 2.06 Å
O ×4 at 0.5612 0.2901 0.0421; neighbours 1 P at 1.51 Å, 1 Li at 1.96 Å, 1 Cr at 2.21 Å
O ×4 at 0.7845 0.7206 0.8335; neighbours 1 P at 1.52 Å, 1 Li at 1.97 Å, 1 Cr at 2.01 Å
O ×4 at 0.9851 0.3148 0.8512; neighbours 1 P at 1.52 Å, 2 Li at 2.00–2.13 Å, 1 Cr at 2.25 Å
O ×4 at 0.2404 0.0270 0.8245; neighbours 1 P at 1.52 Å, 1 Cr at 2.06 Å, 1 Li at 2.06 Å
O ×4 at 0.6191 0.9222 0.7829; neighbours 1 P at 1.49 Å, 2 Li at 1.88–1.95 Å
Volume 131.3 Å³ per formula unit, formation energy −2908 kJ/mol

---

### LiCr4P3O12
Space group P2_1/c (No. 14), 80 atoms in the conventional cell
Cell: a = 6.466 Å, b = 15.258 Å, c = 9.940 Å, β = 90.22 °
Li ×4 at 0.0685 0.7617 0.9318; neighbours 4 O at 1.94–2.29 Å
Cr ×4 at 0.7605 0.6244 0.5536; neighbours 5 O at 1.99–2.29 Å
Cr ×4 at 0.2332 0.1191 0.5691; neighbours 5 O at 1.93–2.21 Å
Cr ×4 at 0.5192 0.9619 0.7304; neighbours 5 O at 1.98–2.49 Å
Cr ×4 at 0.0183 0.9580 0.7463; neighbours 5 O at 2.04–2.19 Å
P ×4 at 0.2505 0.5674 0.5323; neighbours 4 O at 1.49–1.58 Å
P ×4 at 0.7525 0.0673 0.5356; neighbours 4 O at 1.51–1.57 Å
P ×4 at 0.7579 0.7775 0.7136; neighbours 4 O at 1.52–1.57 Å
O ×4 at 0.7796 0.7626 0.5583; neighbours 1 P at 1.57 Å, 2 Cr at 2.11–2.21 Å, 1 Li at 2.29 Å
O ×4 at 0.4555 0.6119 0.5346; neighbours 1 P at 1.49 Å, 1 Cr at 1.99 Å
O ×4 at 0.0728 0.6318 0.5410; neighbours 1 P at 1.51 Å, 1 Li at 1.95 Å, 1 Cr at 2.03 Å
O ×4 at 0.9083 0.1348 0.5814; neighbours 1 P at 1.51 Å, 1 Li at 1.95 Å, 1 Cr at 2.12 Å
O ×4 at 0.5378 0.0770 0.5984; neighbours 1 P at 1.53 Å, 2 Cr at 2.09–2.20 Å
O ×4 at 0.8258 0.9733 0.5798; neighbours 1 P at 1.57 Å, 3 Cr at 2.08–2.49 Å
O ×4 at 0.2624 0.9353 0.6199; neighbours 1 P at 1.55 Å, 2 Cr at 2.03–2.05 Å
O ×4 at 0.2353 0.4981 0.6480; neighbours 1 P at 1.57 Å, 2 Cr at 2.04–2.07 Å
O ×4 at 0.7751 0.4884 0.6009; neighbours 1 P at 1.58 Å, 2 Cr at 2.07–2.13 Å
O ×4 at 0.4278 0.3345 0.7549; neighbours 1 P at 1.52 Å, 1 Cr at 1.98 Å
O ×4 at 0.0460 0.3182 0.7262; neighbours 1 P at 1.53 Å, 1 Li at 1.94 Å, 1 Cr at 2.19 Å
O ×4 at 0.7299 0.6834 0.7648; neighbours 1 P at 1.54 Å, 2 Cr at 1.93–2.29 Å
Volume 245.1 Å³ per formula unit, formation energy −4491 kJ/mol

---

### LiCr4P3O12
Space group P-1 (No. 2), 40 atoms in the conventional cell
Cell: a = 7.428 Å, b = 7.765 Å, c = 9.669 Å, α = 112.18 °, β = 110.59 °, γ = 92.11 °
Li ×2 at 0.3845 0.1343 0.4481; neighbours 3 O at 1.91–2.09 Å
Cr ×2 at 0.0004 0.2117 0.5398; neighbours 5 O at 2.03–2.27 Å
Cr ×2 at 0.7213 0.0638 0.0461; neighbours 5 O at 2.01–2.33 Å
Cr ×2 at 0.7264 0.4712 0.0795; neighbours 5 O at 1.98–2.34 Å
Cr ×2 at 0.7475 0.4619 0.7256; neighbours 4 O at 1.97–2.06 Å
P ×2 at 0.0042 0.2299 0.9104; neighbours 4 O at 1.50–1.55 Å
P ×2 at 0.3181 0.5548 0.6145; neighbours 4 O at 1.52–1.56 Å
P ×2 at 0.4053 0.1337 0.7459; neighbours 4 O at 1.51–1.55 Å
O ×2 at 0.2535 0.6378 0.7571; neighbours 1 P at 1.54 Å, 2 Cr at 2.02–2.33 Å
O ×2 at 0.7650 0.6596 0.4777; neighbours 1 P at 1.54 Å, 1 Li at 2.03 Å, 1 Cr at 2.07 Å
O ×2 at 0.7737 0.3517 0.5051; neighbours 1 P at 1.56 Å, 2 Cr at 2.04–2.06 Å
O ×2 at 0.5639 0.6520 0.1552; neighbours 1 P at 1.53 Å, 2 Cr at 1.98–2.34 Å
O ×2 at 0.8538 0.2500 0.9898; neighbours 1 P at 1.55 Å, 2 Cr at 2.04 Å
O ×2 at 0.9622 0.9705 0.1431; neighbours 1 P at 1.50 Å, 1 Cr at 2.01 Å
O ×2 at 0.5385 0.6028 0.6682; neighbours 1 P at 1.52 Å, 1 Cr at 1.97 Å
O ×2 at 0.8101 0.9444 0.3803; neighbours 1 P at 1.55 Å, 2 Cr at 2.03–2.13 Å
O ×2 at 0.9358 0.2879 0.7665; neighbours 1 P at 1.55 Å, 2 Cr at 2.02–2.27 Å
O ×2 at 0.5509 0.9576 0.1307; neighbours 1 P at 1.55 Å, 2 Cr at 2.03–2.09 Å
O ×2 at 0.1926 0.3806 0.0363; neighbours 1 P at 1.55 Å, 2 Cr at 2.03–2.08 Å
O ×2 at 0.5406 0.0954 0.6573; neighbours 1 P at 1.51 Å, 2 Li at 1.91–2.09 Å
Volume 237.1 Å³ per formula unit, formation energy −4516 kJ/mol

---

### LiCrPO4
Space group Cc (No. 9), 224 atoms in the conventional cell
Cell: a = 16.965 Å, b = 9.838 Å, c = 17.145 Å, β = 108.60 °
Li ×4 at 0.3969 0.9532 0.8098; neighbours 4 O at 1.89–1.97 Å
Li ×4 at 0.6834 0.2975 0.3295; neighbours 4 O at 1.89–2.23 Å
Li ×4 at 0.2307 0.9716 0.5653; neighbours 4 O at 1.86–1.94 Å
Li ×4 at 0.6906 0.9554 0.5725; neighbours 4 O at 1.87–2.04 Å
Li ×4 at 0.4678 0.7864 0.0490; neighbours 4 O at 1.94–2.00 Å
Li ×4 at 0.4485 0.2933 0.0628; neighbours 4 O at 1.90–2.36 Å
Li ×4 at 0.6806 0.1835 0.7867; neighbours 4 O at 1.88–2.07 Å
Li ×4 at 0.4482 0.5694 0.3268; neighbours 4 O at 1.88–2.14 Å
Cr ×4 at 0.3101 0.1928 0.6994; neighbours 4 O at 2.02–2.08 Å
Cr ×4 at 0.5919 0.0606 0.1815; neighbours 5 O at 2.01–2.23 Å
Cr ×4 at 0.5346 0.5558 0.1955; neighbours 5 O at 2.03–2.19 Å
Cr ×4 at 0.2916 0.9211 0.9429; neighbours 5 O at 1.96–2.29 Å
Cr ×4 at 0.7759 0.9725 0.9413; neighbours 4 O at 1.96–2.19 Å
Cr ×4 at 0.5618 0.3298 0.4222; neighbours 5 O at 1.99–2.55 Å
Cr ×4 at 0.5482 0.8429 0.4535; neighbours 5 O at 1.99–2.19 Å
Cr ×4 at 0.3379 0.2986 0.1734; neighbours 5 O at 2.01–2.22 Å
P ×4 at 0.3691 0.6837 0.8690; neighbours 4 O at 1.54 Å
P ×4 at 0.3601 0.2114 0.8805; neighbours 4 O at 1.53–1.55 Å
P ×4 at 0.1284 0.0753 0.3761; neighbours 4 O at 1.51–1.56 Å
P ×4 at 0.5982 0.0341 0.3703; neighbours 4 O at 1.52–1.59 Å
P ×4 at 0.6476 0.2414 0.6183; neighbours 4 O at 1.53 Å
P ×4 at 0.6289 0.6937 0.6324; neighbours 4 O at 1.51–1.57 Å
P ×4 at 0.4118 0.0206 0.1325; neighbours 4 O at 1.53 Å
P ×4 at 0.8688 0.0496 0.1244; neighbours 4 O at 1.52–1.57 Å
O ×4 at 0.7946 0.8685 0.6286; neighbours 1 P at 1.52 Å, 1 Li at 1.92 Å, 1 Cr at 2.08 Å
O ×4 at 0.4376 0.2170 0.9573; neighbours 1 P at 1.54 Å, 1 Li at 1.91 Å, 1 Cr at 1.99 Å
O ×4 at 0.3607 0.7644 0.7901; neighbours 1 P at 1.54 Å, 1 Li at 1.95 Å, 1 Cr at 2.01 Å
O ×4 at 0.3810 0.2742 0.8068; neighbours 1 P at 1.55 Å, 1 Li at 1.88 Å, 1 Cr at 2.02 Å
O ×4 at 0.3805 0.7857 0.9398; neighbours 1 P at 1.54 Å, 1 Li at 1.98 Å, 1 Cr at 2.02 Å
O ×4 at 0.3274 0.0677 0.8563; neighbours 1 P at 1.53 Å, 1 Li at 1.97 Å, 1 Cr at 2.29 Å
O ×4 at 0.2298 0.8050 0.6157; neighbours 1 P at 1.54 Å, 1 Li at 1.86 Å, 1 Cr at 2.05 Å
O ×4 at 0.5522 0.3938 0.1156; neighbours 1 P at 1.51 Å, 1 Li at 1.97 Å, 1 Cr at 2.18 Å
O ×4 at 0.6563 0.9526 0.4469; neighbours 1 P at 1.59 Å, 1 Li at 2.04 Å, 2 Cr at 2.16–2.19 Å
O ×4 at 0.6148 0.9792 0.2940; neighbours 1 P at 1.52 Å, 1 Li at 1.98 Å, 1 Cr at 2.01 Å
O ×4 at 0.0913 0.9669 0.3081; neighbours 1 P at 1.56 Å, 2 Cr at 2.06–2.55 Å, 1 Li at 2.23 Å
O ×4 at 0.7906 0.0964 0.8545; neighbours 1 P at 1.54 Å, 1 Cr at 2.00 Å, 1 Li at 2.05 Å
O ×4 at 0.1794 0.9876 0.4501; neighbours 1 P at 1.55 Å, 1 Li at 1.89 Å, 2 Cr at 2.14–2.45 Å
O ×4 at 0.2023 0.1219 0.6175; neighbours 1 P at 1.52 Å, 1 Li at 1.87 Å, 1 Cr at 2.04 Å
O ×4 at 0.6214 0.1845 0.3813; neighbours 1 P at 1.53 Å, 1 Li at 1.93 Å, 1 Cr at 2.00 Å
O ×4 at 0.7910 0.7929 0.8986; neighbours 1 P at 1.53 Å, 1 Cr at 1.96 Å, 1 Li at 2.04 Å
O ×4 at 0.4886 0.9438 0.1268; neighbours 1 P at 1.54 Å, 1 Li at 2.00 Å, 1 Cr at 2.05 Å
O ×4 at 0.6666 0.0906 0.6383; neighbours 1 P at 1.53 Å, 1 Li at 1.87 Å, 1 Cr at 2.23 Å
O ×4 at 0.5571 0.6529 0.3899; neighbours 1 P at 1.51 Å, 1 Li at 2.00 Å, 1 Cr at 2.19 Å
O ×4 at 0.6031 0.8256 0.5782; neighbours 1 P at 1.57 Å, 1 Li at 1.98 Å, 2 Cr at 2.05–2.15 Å
O ×4 at 0.4338 0.6313 0.1008; neighbours 1 P at 1.52 Å, 1 Li at 1.94 Å, 1 Cr at 2.08 Å
O ×4 at 0.6194 0.3041 0.6870; neighbours 1 P at 1.53 Å, 1 Cr at 2.03 Å, 1 Li at 2.07 Å
O ×4 at 0.6596 0.7590 0.7190; neighbours 1 P at 1.55 Å, 1 Li at 1.89 Å, 1 Cr at 2.10 Å
O ×4 at 0.5774 0.2609 0.5354; neighbours 1 P at 1.55 Å, 1 Cr at 1.99 Å, 1 Li at 2.00 Å
O ×4 at 0.1929 0.8335 0.8575; neighbours 1 P at 1.53 Å, 1 Li at 1.88 Å, 1 Cr at 2.03 Å
O ×4 at 0.5108 0.0052 0.3723; neighbours 1 P at 1.52 Å, 1 Li at 1.93 Å, 1 Cr at 2.08 Å
O ×4 at 0.4327 0.1727 0.1433; neighbours 1 P at 1.54 Å, 1 Li at 1.90 Å, 1 Cr at 2.22 Å
O ×4 at 0.8337 0.9257 0.0661; neighbours 1 P at 1.57 Å, 2 Cr at 2.10–2.21 Å, 1 Li at 2.36 Å
O ×4 at 0.9176 0.9793 0.2072; neighbours 1 P at 1.56 Å, 1 Li at 2.14 Å, 2 Cr at 2.19 Å
O ×4 at 0.3830 0.9728 0.2045; neighbours 1 P at 1.54 Å, 1 Li at 1.89 Å, 1 Cr at 2.03 Å
O ×4 at 0.4460 0.4104 0.3916; neighbours 1 P at 1.54 Å, 1 Li at 1.93 Å, 1 Cr at 2.03 Å
O ×4 at 0.3392 0.9948 0.0541; neighbours 1 P at 1.53 Å, 1 Li at 1.94 Å, 1 Cr at 1.96 Å
Volume 84.7 Å³ per formula unit, formation energy −1616 kJ/mol